# Polymorphs of TlCr2FeO8 (computed, ±1.9 kcal/mol)

1) C2/m, 181.4 Å³ per formula unit, energy above the lowest 0.1 kcal/mol; a = 8.566 Å, b = 5.518 Å, c = 7.723 Å, β = 96.5 °
   Tl: 6 O at 2.80–2.97 Å
   Cr: 4 O at 1.61–1.68 Å
   Fe: 6 O at 1.98 Å
   O: 1 Cr at 1.61–1.68 Å, 0 to 1 Tl at 2.80–2.97 Å, 0 to 1 Fe at 1.98 Å

2) Pnma, 169.1 Å³ per formula unit, energy above the lowest 0.0 kcal/mol; a = 14.356 Å, b = 5.470 Å, c = 8.612 Å
   Tl: 8 O at 2.82–3.11 Å
   Cr: 4 O at 1.59–1.68 Å
   Fe: 6 O at 1.98–2.00 Å
   O: 1 Cr at 1.59–1.68 Å, 0 to 3 Tl at 2.82–3.11 Å, 0 to 1 Fe at 1.98–2.00 Å

* * *

# Crystal structures (±1.2 kcal/mol per atom)

### Tl3CrF6
Space group Fm-3m (No. 225), 40 atoms in the conventional cell
Cell: a = 8.963 Å
Tl ×8 at 0.7500 0.2500 0.7500
Tl ×4 at 0.5000 0.0000 0.0000
Cr ×4 at 0.5000 0.0000 0.5000
F ×24 at 0.7121 0.0000 0.5000
Volume 180.0 Å³ per formula unit, formation energy -518 kcal/mol

### Yb5As3
Space group P6_3/mcm (No. 193), 16 atoms in the conventional cell
Cell: a = 8.439 Å, c = 6.640 Å
Yb ×4 at 0.6667 0.3333 0.5000
Yb ×6 at 0.0000 0.7501 0.7500
As ×6 at 0.0000 0.3927 0.7500
Volume 204.8 Å³ per formula unit, formation energy -221 kcal/mol

### Cd2CuInSe4
Space group Cm (No. 8), 16 atoms in the conventional cell
Cell: a = 15.501 Å, b = 4.186 Å, c = 7.227 Å, β = 117.67 °
Cd ×2 at 0.9979 0.5000 0.8174
Cd ×2 at 0.9972 0.0000 0.3449
In ×2 at 0.7514 0.0000 0.4041
Cu ×2 at 0.7510 0.5000 0.9344
Se ×2 at 0.5739 0.5000 0.7448
Se ×2 at 0.5631 0.0000 0.2271
Se ×2 at 0.8079 0.0000 0.1233
Se ×2 at 0.8050 0.5000 0.6540
Volume 207.6 Å³ per formula unit, formation energy -119 kcal/mol

### K2SbF5
Space group P2_1/m (No. 11), 16 atoms in the conventional cell
Cell: a = 6.237 Å, b = 6.449 Å, c = 7.290 Å, β = 113.55 °
K ×2 at 0.4024 0.7500 0.8611
K ×2 at 0.7380 0.7500 0.5053
Sb ×2 at 0.0952 0.7500 0.1791
F ×4 at 0.3563 0.9650 0.2083
F ×4 at 0.9192 0.9706 0.2691
F ×2 at 0.7231 0.2500 0.5328
Volume 134.4 Å³ per formula unit, formation energy -515 kcal/mol

* * *

# Cs2ATlCl6, A = Li, Na, K and Rb, space group Fm-3m (No. 225) (±0.7 kcal/mol per atom)

| compound | a (Å) | A–Cl distance (Å) | formation energy from the elements (kcal/mol) |
| --- | --- | --- | --- |
| Cs2LiTlCl6 | 10.255 | 2.57 | -405 |
| Cs2NaTlCl6 | 10.511 | 2.70 | -406 |
| Cs2KTlCl6 | 10.907 | 2.91 | -407 |
| Cs2RbTlCl6 | 11.121 | 3.01 | -402 |